Crystal structures (calculated, from a machine-learned potential, ±3 kJ/mol per atom)

VPO7
Space group P4/nmm (No. 129), 18 atoms in the conventional cell
Cell: a = 6.170 Å, c = 7.213 Å
V ×2; neighbours 6 O at 1.56–2.49 Å
P ×2; neighbours 4 O at 1.53 Å
O ×8; neighbours 1 P at 1.53 Å, 1 V at 1.90 Å
O ×2; neighbours 1 V at 2.49 Å
O ×2
O ×2; neighbours 1 V at 1.56 Å
Volume 137.3 Å³ per formula unit, formation energy -1131 kJ/mol

V5WP6O24
Space group P1 (No. 1), 36 atoms in the conventional cell
Cell: a = 8.441 Å, b = 8.443 Å, c = 8.461 Å, α = 60.80 °, β = 61.08 °, γ = 60.89 °
V ×1; neighbours 6 O at 2.17–2.20 Å, 1 W at 2.90 Å
V ×1; neighbours 6 O at 1.93–2.06 Å
V ×1; neighbours 6 O at 2.15 Å
V ×1; neighbours 6 O at 1.92–2.03 Å
V ×1; neighbours 6 O at 1.92–2.03 Å
P ×1; neighbours 4 O at 1.50–1.56 Å
P ×1; neighbours 4 O at 1.49–1.56 Å
P ×1; neighbours 4 O at 1.49–1.56 Å
P ×1; neighbours 4 O at 1.50–1.59 Å
P ×1; neighbours 4 O at 1.49–1.59 Å
P ×1; neighbours 4 O at 1.50–1.59 Å
W ×1; neighbours 6 O at 1.91–2.00 Å, 1 V at 2.90 Å
O ×1; neighbours 1 P at 1.49 Å, 1 V at 1.96 Å
O ×1; neighbours 1 P at 1.49 Å, 1 V at 1.92 Å
O ×1; neighbours 1 P at 1.50 Å, 1 V at 1.92 Å
O ×1; neighbours 1 P at 1.53 Å, 2 V at 2.03–2.17 Å
O ×1; neighbours 1 P at 1.56 Å, 1 W at 1.91 Å
O ×1; neighbours 1 P at 1.53 Å, 2 V at 2.06–2.15 Å
O ×1; neighbours 1 P at 1.54 Å, 2 V at 2.00–2.18 Å
O ×1; neighbours 1 P at 1.53 Å, 2 V at 2.03–2.16 Å
O ×1; neighbours 1 P at 1.50 Å, 1 V at 1.92 Å
O ×1; neighbours 1 P at 1.53 Å, 2 V at 2.03–2.17 Å
O ×1; neighbours 1 P at 1.59 Å, 1 W at 2.00 Å, 1 V at 2.20 Å
O ×1; neighbours 1 P at 1.49 Å, 1 V at 1.95 Å
O ×1; neighbours 1 P at 1.56 Å, 1 W at 1.92 Å
O ×1; neighbours 1 P at 1.53 Å, 2 V at 2.03–2.17 Å
O ×1; neighbours 1 P at 1.53 Å, 2 V at 2.02–2.16 Å
O ×1; neighbours 1 P at 1.56 Å, 1 W at 1.92 Å
O ×1; neighbours 1 P at 1.54 Å, 2 V at 1.99–2.16 Å
O ×1; neighbours 1 P at 1.59 Å, 1 W at 2.00 Å, 1 V at 2.18 Å
O ×1; neighbours 1 P at 1.53 Å, 2 V at 2.03–2.15 Å
O ×1; neighbours 1 P at 1.50 Å, 1 V at 1.92 Å
O ×1; neighbours 1 P at 1.59 Å, 1 W at 2.00 Å, 1 V at 2.19 Å
O ×1; neighbours 1 P at 1.50 Å, 1 V at 1.93 Å
O ×1; neighbours 1 P at 1.50 Å, 1 V at 1.94 Å
O ×1; neighbours 1 P at 1.49 Å, 1 V at 1.96 Å
Volume 435.2 Å³ per formula unit, formation energy -8633 kJ/mol

V3WP6O24
Space group P1 (No. 1), 34 atoms in the conventional cell
Cell: a = 8.311 Å, b = 8.377 Å, c = 8.647 Å, α = 61.11 °, β = 89.95 °, γ = 60.30 °
V ×1; neighbours 6 O at 1.81–1.94 Å
V ×1; neighbours 6 O at 1.81–1.94 Å
V ×1; neighbours 6 O at 1.83–1.94 Å
P ×1; neighbours 4 O at 1.50–1.57 Å
P ×1; neighbours 4 O at 1.49–1.57 Å
P ×1; neighbours 4 O at 1.50–1.56 Å
P ×1; neighbours 4 O at 1.50–1.57 Å
P ×1; neighbours 4 O at 1.49–1.58 Å
P ×1; neighbours 4 O at 1.50–1.59 Å
W ×1; neighbours 6 O at 1.85–1.91 Å
O ×1; neighbours 1 P at 1.51 Å, 1 V at 1.94 Å
O ×1; neighbours 1 P at 1.52 Å, 1 V at 1.90 Å
O ×1; neighbours 1 P at 1.54 Å, 1 V at 1.81 Å
O ×1; neighbours 1 P at 1.51 Å, 1 V at 1.94 Å
O ×1; neighbours 1 P at 1.50 Å, 1 V at 1.94 Å
O ×1; neighbours 1 P at 1.57 Å, 1 W at 1.90 Å
O ×1; neighbours 1 P at 1.49 Å, 1 V at 1.90 Å
O ×1; neighbours 1 P at 1.55 Å, 1 V at 1.81 Å
O ×1; neighbours 1 P at 1.51 Å, 1 V at 1.92 Å
O ×1; neighbours 1 P at 1.51 Å, 1 V at 1.88 Å
O ×1; neighbours 1 P at 1.57 Å, 1 W at 1.87 Å
O ×1; neighbours 1 P at 1.49 Å, 1 V at 1.94 Å
O ×1; neighbours 1 P at 1.57 Å, 1 W at 1.91 Å
O ×1; neighbours 1 P at 1.50 Å, 1 V at 1.90 Å
O ×1; neighbours 1 P at 1.56 Å, 1 W at 1.90 Å
O ×1; neighbours 1 P at 1.50 Å, 1 V at 1.94 Å
O ×1; neighbours 1 P at 1.53 Å, 1 V at 1.83 Å
O ×1; neighbours 1 P at 1.58 Å, 1 W at 1.87 Å
O ×1; neighbours 1 P at 1.51 Å, 1 V at 1.92 Å
O ×1; neighbours 1 P at 1.50 Å, 1 V at 1.92 Å
O ×1; neighbours 1 P at 1.50 Å, 1 V at 1.94 Å
O ×1; neighbours 1 P at 1.59 Å, 1 W at 1.85 Å
O ×1; neighbours 1 P at 1.53 Å, 1 V at 1.83 Å
O ×1; neighbours 1 P at 1.50 Å, 1 V at 1.94 Å
Volume 434.7 Å³ per formula unit, formation energy -7926 kJ/mol

V3WP4O20
Space group P1 (No. 1), 28 atoms in the conventional cell
Cell: a = 4.225 Å, b = 6.080 Å, c = 12.151 Å, α = 90.06 °, β = 90.11 °, γ = 90.04 °
V ×1; neighbours 6 O at 1.59–2.63 Å
V ×1; neighbours 6 O at 1.58–2.65 Å
V ×1; neighbours 6 O at 1.58–2.65 Å
P ×1; neighbours 4 O at 1.48–1.61 Å
P ×1; neighbours 4 O at 1.51–1.56 Å
P ×1; neighbours 4 O at 1.49–1.56 Å
P ×1; neighbours 4 O at 1.48–1.56 Å
W ×1; neighbours 6 O at 1.71–2.52 Å
O ×1; neighbours 2 V at 1.59–2.63 Å
O ×1; neighbours 2 V at 1.58–2.65 Å
O ×1; neighbours 2 V at 1.58–2.65 Å
O ×1; neighbours 2 W at 1.71–2.52 Å
O ×1; neighbours 1 P at 1.49 Å, 1 V at 1.94 Å
O ×1; neighbours 1 P at 1.52 Å, 1 V at 1.89 Å
O ×1; neighbours 1 P at 1.48 Å, 1 V at 1.93 Å
O ×1; neighbours 1 P at 1.52 Å, 1 V at 1.89 Å
O ×1; neighbours 1 P at 1.49 Å, 1 V at 1.95 Å
O ×1; neighbours 1 P at 1.51 Å, 1 V at 1.90 Å
O ×1; neighbours 1 P at 1.56 Å, 1 V at 1.79 Å
O ×1; neighbours 1 P at 1.48 Å, 1 V at 1.99 Å
O ×1; neighbours 1 P at 1.53 Å, 1 V at 1.88 Å
O ×1; neighbours 1 P at 1.56 Å, 1 W at 1.90 Å
O ×1; neighbours 1 P at 1.53 Å, 1 V at 1.87 Å
O ×1; neighbours 1 P at 1.56 Å, 1 W at 1.91 Å
O ×1; neighbours 1 P at 1.53 Å, 1 V at 1.85 Å
O ×1; neighbours 1 P at 1.56 Å, 1 W at 1.91 Å
O ×1; neighbours 1 P at 1.61 Å, 1 W at 1.86 Å
O ×1; neighbours 1 P at 1.51 Å, 1 V at 1.92 Å
Volume 312.1 Å³ per formula unit, formation energy -6487 kJ/mol